Crystal structures (calculated, ±0.05 eV/atom)

KP
Space group Immm (No. 71), 4 atoms in the conventional cell
Cell: a = 4.578 Å, b = 4.757 Å, c = 6.604 Å
K ×2 at 0.0000 0.0000 0.0000; neighbours 6 P at 3.30 Å, 12 K at 4.58–4.76 Å
P ×2 at 0.5000 0.5000 0.0000; neighbours 6 K at 3.30 Å
Volume 71.9 Å³ per formula unit, formation energy 0.577 eV/atom

---

KP
Space group P2_12_12_1 (No. 19), 16 atoms in the conventional cell
Cell: a = 5.978 Å, b = 6.454 Å, c = 11.186 Å
K ×4 at 0.3993 0.3813 0.9147; neighbours 7 P at 3.20–3.72 Å, 10 K at 3.38–5.04 Å
K ×4 at 0.6681 0.6560 0.2207; neighbours 7 P at 3.17–3.77 Å, 8 K at 3.38–4.35 Å
P ×4 at 0.1691 0.6856 0.1041; neighbours 2 P at 2.25–2.27 Å, 7 K at 3.20–3.77 Å
P ×4 at 0.9060 0.5779 0.9715; neighbours 2 P at 2.25–2.27 Å, 7 K at 3.17–3.72 Å
Volume 54.0 Å³ per formula unit, formation energy -0.488 eV/atom

---

KP
Space group R-3m (No. 166), 6 atoms in the conventional cell
Cell: a = 4.608 Å, c = 11.712 Å
K ×3 at 0.0000 0.0000 0.0000; neighbours 6 P at 3.30 Å, 12 K at 4.61–4.72 Å
P ×3 at 0.3333 0.6667 0.1667; neighbours 6 K at 3.30 Å
Volume 71.8 Å³ per formula unit, formation energy 0.577 eV/atom